## Relaxed crystal structures (computed, ±3 kJ/mol per atom)

### Li5Fe3Sb2O10
Space group P1 (No. 1), 40 atoms in the conventional cell
Cell: a = 5.187 Å, b = 5.281 Å, c = 14.941 Å, α = 85.71 °, β = 86.02 °, γ = 79.74 °
Li ×1 at 0.7759 0.2536 0.2583
Li ×1 at 0.2495 0.7530 0.7484
Li ×1 at 0.3062 0.0635 0.2029
Li ×1 at 0.8017 0.5468 0.6916
Li ×1 at 0.1877 0.4430 0.3164
Li ×1 at 0.6799 0.9559 0.8009
Li ×1 at 0.0962 0.9832 0.3785
Li ×1 at 0.5761 0.4919 0.8879
Li ×1 at 0.4305 0.5011 0.1172
Li ×1 at 0.8911 0.0017 0.6010
Fe ×1 at 0.9863 0.5018 0.4971
Fe ×1 at 0.0357 0.7453 0.9443
Fe ×1 at 0.9540 0.2651 0.0521
Fe ×1 at 0.4975 0.9901 0.9971
Fe ×1 at 0.5697 0.2276 0.4501
Fe ×1 at 0.4416 0.7550 0.5565
Sb ×1 at 0.6317 0.7617 0.3493
Sb ×1 at 0.1219 0.2481 0.8475
Sb ×1 at 0.8812 0.7616 0.1482
Sb ×1 at 0.3592 0.2512 0.6539
O ×1 at 0.3238 0.6256 0.4163
O ×1 at 0.8194 0.1243 0.9126
O ×1 at 0.1626 0.8678 0.0595
O ×1 at 0.6629 0.3662 0.5912
O ×1 at 0.7665 0.8518 0.5034
O ×1 at 0.2523 0.3523 0.9584
O ×1 at 0.7339 0.6388 0.0405
O ×1 at 0.2381 0.1506 0.5418
O ×1 at 0.0065 0.9101 0.2457
O ×1 at 0.4278 0.3681 0.7752
O ×1 at 0.5802 0.6432 0.2213
O ×1 at 0.0427 0.1461 0.7283
O ×1 at 0.6526 0.1022 0.1129
O ×1 at 0.1497 0.6000 0.6295
O ×1 at 0.8853 0.3135 0.3879
O ×1 at 0.3425 0.9050 0.8724
O ×1 at 0.4242 0.1151 0.3251
O ×1 at 0.9141 0.5976 0.8317
O ×1 at 0.0904 0.4156 0.1645
O ×1 at 0.5509 0.9051 0.6827
Volume 200.5 Å³ per formula unit, formation energy -3503 kJ/mol

### Li5Fe5Sb2O12
Space group P1 (No. 1), 24 atoms in the conventional cell
Cell: a = 5.231 Å, b = 5.282 Å, c = 10.070 Å, α = 83.81 °, β = 77.00 °, γ = 60.67 °
Li ×1 at 0.8296 0.8532 0.2557
Li ×1 at 0.6760 0.1561 0.7443
Li ×1 at 0.3329 0.8434 0.7464
Li ×1 at 0.1763 0.1453 0.2554
Li ×1 at 0.0790 0.8381 0.5024
Fe ×1 at 0.9158 0.1597 0.9980
Fe ×1 at 0.0028 0.5030 0.7479
Fe ×1 at 0.4890 0.5030 0.2566
Fe ×1 at 0.5761 0.8426 0.9979
Fe ×1 at 0.4185 0.1609 0.4993
Sb ×1 at 0.7527 0.4980 0.5002
Sb ×1 at 0.2499 0.5009 0.0011
O ×1 at 0.0116 0.1975 0.6164
O ×1 at 0.7935 0.1985 0.3819
O ×1 at 0.8534 0.5039 0.1144
O ×1 at 0.6305 0.5004 0.8771
O ×1 at 0.7084 0.8026 0.6160
O ×1 at 0.4910 0.8083 0.3868
O ×1 at 0.5185 0.1840 0.1248
O ×1 at 0.3061 0.1713 0.8773
O ×1 at 0.3910 0.4864 0.6164
O ×1 at 0.1172 0.4938 0.3817
O ×1 at 0.2007 0.8210 0.1259
O ×1 at 0.9796 0.8282 0.8761
Volume 236.3 Å³ per formula unit, formation energy -3990 kJ/mol

### Li4Fe3Sb5O16
Space group P1 (No. 1), 28 atoms in the conventional cell
Cell: a = 6.084 Å, b = 6.118 Å, c = 10.270 Å, α = 90.08 °, β = 90.16 °, γ = 118.30 °
Li ×1 at 0.6609 0.3242 0.8899
Li ×1 at 0.9972 0.9930 0.9898
Li ×1 at 0.0040 0.0017 0.5017
Li ×1 at 0.3172 0.6416 0.3799
Fe ×1 at 0.8267 0.6561 0.2123
Fe ×1 at 0.1727 0.8342 0.7194
Fe ×1 at 0.6657 0.8372 0.7184
Sb ×1 at 0.3306 0.1640 0.2144
Sb ×1 at 0.6866 0.3615 0.5179
Sb ×1 at 0.8265 0.1606 0.2153
Sb ×1 at 0.1764 0.3445 0.7228
Sb ×1 at 0.3535 0.7002 0.9866
O ×1 at 0.3153 0.1636 0.6137
O ×1 at 0.5042 0.0045 0.3133
O ×1 at 0.6480 0.3031 0.1056
O ×1 at 0.0058 0.0078 0.3190
O ×1 at 0.0158 0.0206 0.8132
O ×1 at 0.8648 0.1853 0.6112
O ×1 at 0.4856 0.4671 0.3127
O ×1 at 0.9651 0.4628 0.3192
O ×1 at 0.1312 0.2804 0.1082
O ×1 at 0.8562 0.6957 0.6035
O ×1 at 0.0283 0.5175 0.8294
O ×1 at 0.4815 0.5017 0.8290
O ×1 at 0.3180 0.6503 0.6140
O ×1 at 0.1705 0.8683 0.1024
O ×1 at 0.4745 0.9610 0.8436
O ×1 at 0.7043 0.8659 0.1016
Volume 336.5 Å³ per formula unit, formation energy -4645 kJ/mol

### Li3Fe3SbO8
Space group R-3m (No. 166), 45 atoms in the conventional cell
Cell: a = 6.005 Å, c = 14.596 Å
Li ×9 at 0.0000 0.5000 0.5000
Fe ×9 at 0.6667 0.8333 0.3333
Sb ×3 at 0.3333 0.6667 0.6667
O ×6 at 0.0000 0.0000 0.2606
O ×18 at 0.6489 0.8244 0.5917
Volume 151.9 Å³ per formula unit, formation energy -2668 kJ/mol

### Li3Fe2SbO6
Space group C2 (No. 5), 24 atoms in the conventional cell
Cell: a = 12.816 Å, b = 3.044 Å, c = 6.185 Å, β = 103.92 °
Li ×2 at 0.0000 0.4091 0.0000
Li ×4 at 0.1729 0.9776 0.3098
Fe ×4 at 0.1755 0.0132 0.8630
Sb ×2 at 0.5000 0.0237 0.5000
O ×4 at 0.1549 0.5389 0.5983
O ×4 at 0.3421 0.9780 0.9205
O ×4 at 0.0052 0.0258 0.2865
Volume 117.1 Å³ per formula unit, formation energy -2083 kJ/mol

### LiFeSbO4
Space group Imma (No. 74), 28 atoms in the conventional cell
Cell: a = 5.956 Å, b = 6.105 Å, c = 8.869 Å
Li ×4 at 0.5000 0.2500 0.8513
Fe ×4 at 0.7500 0.2500 0.2500
Sb ×4 at 0.0000 0.0000 0.0000
O ×8 at 0.7747 0.2500 0.0013
O ×8 at 0.0000 0.0144 0.2184
Volume 80.6 Å³ per formula unit, formation energy -1205 kJ/mol

### Li5Fe3Sb2O10
Space group P1 (No. 1), 20 atoms in the conventional cell
Cell: a = 5.136 Å, b = 5.213 Å, c = 7.880 Å, α = 96.65 °, β = 92.35 °, γ = 99.95 °
Li ×1 at 0.8389 0.2125 0.7555
Li ×1 at 0.0300 0.2818 0.0795
Li ×1 at 0.7193 0.5975 0.5595
Li ×1 at 0.9481 0.7123 0.9160
Li ×1 at 0.1391 0.7790 0.2408
Fe ×1 at 0.4880 0.9941 0.9954
Fe ×1 at 0.5777 0.5428 0.1831
Fe ×1 at 0.3791 0.4348 0.8091
Sb ×1 at 0.7401 0.1153 0.3735
Sb ×1 at 0.2539 0.8727 0.6076
O ×1 at 0.7988 0.9041 0.1268
O ×1 at 0.6863 0.3549 0.9585
O ×1 at 0.4151 0.1687 0.2267
O ×1 at 0.5276 0.2524 0.6059
O ×1 at 0.8857 0.4804 0.3064
O ×1 at 0.0708 0.5306 0.6994
O ×1 at 0.4688 0.7406 0.3974
O ×1 at 0.5660 0.8056 0.7579
O ×1 at 0.2864 0.6330 0.0376
O ×1 at 0.1802 0.0867 0.8636
Volume 206.0 Å³ per formula unit, formation energy -3479 kJ/mol

### Li6Fe5SbO12
Space group C2 (No. 5), 48 atoms in the conventional cell
Cell: a = 5.211 Å, b = 9.028 Å, c = 10.333 Å, β = 99.70 °
Li ×4 at 0.2375 0.6660 0.7138
Li ×4 at 0.7604 0.9996 0.2862
Li ×4 at 0.7364 0.8342 0.7137
Fe ×2 at 0.0000 0.8330 0.5000
Fe ×2 at 0.0000 0.5000 0.5000
Fe ×2 at 0.5000 0.6666 0.5000
Fe ×2 at 0.0000 0.6669 0.0000
Fe ×2 at 0.5000 0.8335 0.0000
Sb ×2 at 0.5000 0.5001 0.0000
O ×4 at 0.2025 0.8429 0.1038
O ×4 at 0.1328 0.6704 0.3874
O ×4 at 0.8775 1.0000 0.6115
O ×4 at 0.7146 0.9950 0.1038
O ×4 at 0.6332 0.8294 0.3880
O ×4 at 0.6871 0.6626 0.1038
Volume 239.6 Å³ per formula unit, formation energy -4402 kJ/mol